Crystal structure (computed, ±3 kJ/mol per atom)

Ba5Zn4Dy8O21
Space group I4/m (No. 87), 76 atoms in the conventional cell
Cell: a = 13.731 Å, c = 5.694 Å
Ba ×8 at 0.3608 0.9652 0.5000; neighbours 10 O at 2.64–3.21 Å
Ba ×2 at 0.0000 0.0000 0.0000; neighbours 10 O at 2.85–2.90 Å
Dy ×8 at 0.1428 0.0885 0.5000; neighbours 7 O at 2.29–2.40 Å
Dy ×8 at 0.3328 0.2517 0.5000; neighbours 7 O at 2.27–2.47 Å
Zn ×8 at 0.7486 0.9591 0.0000; neighbours 5 O at 1.97–2.12 Å
O ×16 at 0.7411 0.8525 0.2470; neighbours 1 Zn at 2.03 Å, 3 Dy at 2.27–2.34 Å, 2 Ba at 3.16–3.21 Å
O ×16 at 0.5474 0.6777 0.2513; neighbours 1 Zn at 2.12 Å, 3 Dy at 2.29–2.40 Å, 2 Ba at 2.90 Å
O ×8 at 0.5370 0.8721 0.5000; neighbours 1 Zn at 1.97 Å, 1 Dy at 2.47 Å, 4 Ba at 2.64–2.85 Å
O ×2 at 0.5000 0.5000 0.0000; neighbours 4 Dy at 2.31 Å, 2 Ba at 2.85 Å
Volume 536.8 Å³ per formula unit, formation energy -11855 kJ/mol